# Li3TiP2O8 polymorphs (computed, machine-learned potential, ±2 kcal/mol)

A) P2_1/c, 135.8 Å³ per formula unit, relative energy 2.0 kcal/mol
   Li: 4 to 5 O at 1.96–2.24 Å
   Ti: 6 O at 1.99–2.11 Å
   P: 4 O at 1.51–1.55 Å
   O: 1 P at 1.51–1.55 Å, 1 to 3 Li at 1.96–2.24 Å, 0 to 1 Ti at 1.99–2.11 Å

B) P2_1/c, 135.6 Å³ per formula unit, relative energy 1.5 kcal/mol
   Li: 4 to 5 O at 1.94–2.25 Å
   Ti: 6 O at 2.03–2.09 Å
   P: 4 O at 1.50–1.56 Å
   O: 1 P at 1.50–1.56 Å, 0 to 1 Ti at 2.03–2.09 Å, 1 to 3 Li at 1.94–2.25 Å

C) C2/m, 135.1 Å³ per formula unit, relative energy 0.0 kcal/mol
   Li: 4 to 6 O at 1.89–2.21 Å
   Ti: 6 O at 2.02–2.06 Å
   P: 4 O at 1.50–1.56 Å
   O: 1 P at 1.50–1.56 Å, 1 to 2 Li at 1.89–2.21 Å, 0 to 1 Ti at 2.02–2.06 Å

D) C2/c, 139.5 Å³ per formula unit, relative energy 1.7 kcal/mol
   Li: 4 O at 1.95–2.12 Å
   Ti: 6 O at 1.91–2.19 Å
   P: 4 O at 1.53–1.56 Å
   O: 1 P at 1.53–1.56 Å, 0 to 3 Li at 1.95–2.12 Å, 0 to 1 Ti at 1.91–2.19 Å

---

# Li3TiSi6O15 polymorphs (±16 kJ/mol)

A) Pnma, 285.2 Å³ per formula unit, energy above the lowest 0.0 kJ/mol
   Li: 5 to 6 O at 1.96–2.47 Å
   Ti: 6 O at 2.01–2.12 Å
   Si: 4 O at 1.57–1.66 Å
   O: 1 to 2 Si at 1.57–1.66 Å, 0 to 1 Ti at 2.01–2.12 Å, 0 to 2 Li at 1.96–2.47 Å
B) Cmce, 295.1 Å³ per formula unit, energy above the lowest 1.9 kJ/mol
   Li: 2 to 4 O at 1.92–2.29 Å
   Ti: 6 O at 1.98–2.12 Å
   Si: 4 O at 1.58–1.66 Å
   O: 1 to 2 Si at 1.58–1.66 Å, 0 to 2 Li at 1.92–2.29 Å, 0 to 1 Ti at 1.98–2.12 Å

---

# Li3TiV3O8 polymorphs (±2 kcal/mol)

A) R-3m, 143.2 Å³ per formula unit, energy above the lowest 0.9 kcal/mol
   Li: 6 O at 2.14 Å
   Ti: 6 O at 1.95 Å
   V: 6 O at 2.02 Å
   O: 2 to 3 V at 2.02 Å, 2 to 3 Li at 2.14 Å, 0 to 1 Ti at 1.95 Å
B) Cm, 149.6 Å³ per formula unit, energy above the lowest 12.3 kcal/mol
   Li: 5 O at 1.95–2.10 Å
   Ti: 6 O at 1.71–2.38 Å
   V: 6 O at 1.85–2.18 Å
   O: 0 to 2 Ti at 1.71–2.38 Å, 1 to 3 V at 1.85–2.18 Å, 1 to 3 Li at 1.95–2.10 Å
C) P6_3mc, 136.6 Å³ per formula unit, energy above the lowest 0.0 kcal/mol
   Li: 6 O at 1.95–2.22 Å
   Ti: 6 O at 1.90–2.06 Å
   V: 6 O at 1.99–2.05 Å, 2 V at 2.83 Å
   O: 2 to 3 V at 1.99–2.05 Å, 2 to 3 Li at 1.95–2.22 Å, 0 to 1 Ti at 1.90–2.06 Å